## Crystal structure (calculated, ±0.7 kcal/mol per atom)

### NaV2S4O4
Space group P1 (No. 1), 11 atoms in the conventional cell
Cell: a = 3.278 Å, b = 5.862 Å, c = 8.919 Å, α = 82.82 °, β = 86.33 °, γ = 89.95 °
Na ×1 at 0.1628 0.1733 0.4284; neighbours 6 O at 2.20–3.01 Å, 2 S at 2.96–3.26 Å
V ×1 at 0.0328 0.0371 0.9851; neighbours 6 S at 2.27–2.48 Å
V ×1 at 0.5353 0.6320 0.9771; neighbours 6 S at 2.32–2.44 Å
S ×1 at 0.5575 0.2879 0.8498; neighbours 1 O at 1.63 Å, 3 V at 2.42–2.43 Å
S ×1 at 0.0653 0.7879 0.8101; neighbours 3 V at 2.27–2.33 Å
S ×1 at 0.5045 0.8886 0.1552; neighbours 3 V at 2.32 Å, 1 Na at 3.26 Å
S ×1 at 0.0065 0.3844 0.1183; neighbours 3 V at 2.42–2.48 Å, 1 Na at 2.96 Å
O ×1 at 0.8858 0.7556 0.4815; neighbours 1 O at 1.21 Å, 1 Na at 2.59 Å
O ×1 at 0.0430 0.5915 0.4330; neighbours 1 O at 1.21 Å, 1 Na at 2.49 Å
O ×1 at 0.5751 0.3354 0.6658; neighbours 1 O at 1.45 Å, 1 S at 1.63 Å, 2 Na at 2.84–3.01 Å
O ×1 at 0.6315 0.1262 0.5957; neighbours 1 O at 1.45 Å, 2 Na at 2.20 Å
Volume 169.7 Å³ per formula unit, formation energy -171 kcal/mol